X4FeS7 in Cm (No. 8): X = Dy, Ho, Er, Tm and Lu (calculated, ±0.03 eV per atom)

compound: Dy4FeS7, Ho4FeS7, Er4FeS7, Tm4FeS7, Lu4FeS7
a (Å): 12.371, 12.339, 12.308, 12.274, 12.202
b (Å): 3.790, 3.771, 3.755, 3.739, 3.707
c (Å): 11.343, 11.322, 11.294, 11.268, 11.197
β (°): 105.6, 105.6, 105.6, 105.6, 105.4
X–S distance (Å): 2.64, 2.63, 2.62, 2.61, 2.59
formation energy (eV per formula unit): -24.58, -24.59, -24.66, -24.33, -24.10

---

Numbers of S neighbours of Fe, 564 sites with S alone

{"neighbours": "4", "share": "51%"}
{"neighbours": "6", "share": "44%"}
{"neighbours": "5", "share": "3%"}
{"neighbours": "other", "share": "2%"}

---

Mixtures of solids and their lowest-energy products at 0 K

2 FeS + Tc = 2 Fe + TcS2   -5 ± 4 kcal/mol
2 YbCl3 + 2 Eu = Yb + 2 EuCl2 + YbCl2   -134 ± 5 kcal/mol
Dy2Se3 + SnSe: no products of lower energy found

---

Relaxed crystal structure (±0.7 kcal/mol per atom)

Li2Fe2S3
Space group P2_1/c (No. 14), 14 atoms in the conventional cell
Cell: a = 7.229 Å, b = 6.200 Å, c = 6.147 Å, β = 114.82 °
Li ×4; neighbours 4 S at 2.39–2.53 Å
Fe ×4; neighbours 4 S at 2.31–2.39 Å, 1 Fe at 2.47 Å
S ×2; neighbours 4 Fe at 2.39 Å, 2 Li at 2.53 Å
S ×4; neighbours 2 Fe at 2.31–2.37 Å, 3 Li at 2.39–2.51 Å
Volume 125.0 Å³ per formula unit, formation energy -131 kcal/mol

---

Mg2EFe3S8 in R-3m (No. 166): E = Cr, Mo and W (±0.03 eV/atom)

| compound | a (Å) | c (Å) | volume per formula unit (Å³) | E–S distance (Å) | formation energy from the elements (eV/atom) |
| --- | --- | --- | --- | --- | --- |
| Mg2CrFe3S8 | 7.041 | 17.101 | 244.8 | 2.40 | -0.795 |
| Mg2MoFe3S8 | 7.247 | 17.827 | 270.4 | 2.46 | -0.749 |
| Mg2WFe3S8 | 7.239 | 17.781 | 269.0 | 2.42 | -0.727 |

---

Mixtures of solids and their lowest-energy products at 0 K

5 FeS + 3 PtS → FePt3 + 4 FeS2
Formation energies (kJ/mol): FeS -89.7; PtS -79.1; FePt3 -97.1; FeS2 -167.9.
ΔE = 1×(-97.1) + 4×(-167.9) − 5×(-89.7) − 3×(-79.1) ≈ -83 ± 40 kJ/mol

Na2Se + BeSe: no products of lower energy found

Au2O3 + 2 Ac → 2 Au + Ac2O3
Formation energies (kJ/mol): Au2O3 -30.8; Ac 0.0; Au 0.0; Ac2O3 -1765.4.
ΔE = 2×(0.0) + 1×(-1765.4) − 1×(-30.8) − 2×(0.0) ≈ -1735 ± 13 kJ/mol

CoF2 + SrF2: no products of lower energy found

PdSe + Bi → PdBiSe
Formation energies (kJ/mol): PdSe -75; Bi 0; PdBiSe -118.
ΔE = 1×(-118) − 1×(-75) − 1×(0) = -43 ± 11 kJ/mol

WO3 + Tl2O → Tl2WO4
Formation energies (kJ/mol): WO3 -851; Tl2O -163; Tl2WO4 -1097.
ΔE = 1×(-1097) − 1×(-851) − 1×(-163) = -83 ± 11 kJ/mol

YbCl3 + 3 Na → Yb + 3 NaCl
Formation energies (kJ/mol): YbCl3 -929; Na 0; Yb 0; NaCl -413.
ΔE = 1×(0) + 3×(-413) − 1×(-929) − 3×(0) = -310 ± 13 kJ/mol

TcS2 + PdS: no products of lower energy found